## Reactions of solids, 0 K (calculated)

2 Gd2Se3 + 3 ZrS2 → 2 Gd2S3 + 3 ZrSe2   -7 ± 13 kcal/mol
4 LuF3 + 3 HfBr4 → 4 LuBr3 + 3 HfF4   -9 ± 5 kcal/mol
4 NdF3 + 3 ZrBr4 → 4 NdBr3 + 3 ZrF4   -56 ± 5 kcal/mol
3 K2Se + Gd2Te3 → 3 K2Te + Gd2Se3   -41 ± 10 kcal/mol
3 CdF2 + Y2Te3 → 3 CdTe + 2 YF3   -203 ± 10 kcal/mol
Al2O3 + Gd2Se3 → Al2Se3 + Gd2O3   91 ± 7 kcal/mol

---

2 LiF + ZnBr2 = 2 LiBr + ZnF2   23 ± 1.2 kcal/mol
4 ScI3 + Zr3N4 = 4 ScN + 3 ZrI4   0 ± 18 kcal/mol
Ag2O + SrSe = Ag2Se + SrO   -34 ± 3 kcal/mol
Rb2Se + ZnTe = Rb2Te + ZnSe   -9 ± 3 kcal/mol
2 Lu2O3 + 3 ZrCl4 = 4 LuCl3 + 3 ZrO2   -75 ± 10 kcal/mol
3 CaSe + 2 ScF3 = 3 CaF2 + Sc2Se3   -1 ± 10 kcal/mol
Rb2O + SrTe = Rb2Te + SrO   -52 ± 3 kcal/mol
SrS + ZnTe = SrTe + ZnS   1 ± 3 kcal/mol

---

4 AlCl3 + Zr3N4 → 4 AlN + 3 ZrCl4   -244 ± 80 kJ/mol
3 MgSe + Zn3N2 → Mg3N2 + 3 ZnSe   -68 ± 40 kJ/mol
4 AlI3 + Zr3N4 → 4 AlN + 3 ZrI4   -405 ± 80 kJ/mol